Relaxed crystal structures (calculated, ±1.2 kcal/mol per atom)

MgTmAu2
Space group Fm-3m (No. 225), 16 atoms in the conventional cell
Cell: a = 6.790 Å
Tm ×4 at 0.0000 0.0000 0.0000; neighbours 8 Au at 2.94 Å, 6 Mg at 3.40 Å
Mg ×4 at 0.0000 0.5000 0.0000; neighbours 8 Au at 2.94 Å, 6 Tm at 3.40 Å
Au ×8 at 0.2500 0.2500 0.2500; neighbours 4 Mg at 2.94 Å, 4 Tm at 2.94 Å, 6 Au at 3.40 Å
Volume 78.3 Å³ per formula unit, formation energy -68 kcal/mol

---

MgTmAu
Space group P-62m (No. 189), 9 atoms in the conventional cell
Cell: a = 7.436 Å, c = 4.056 Å
Tm ×3 at 0.5890 0.0000 0.5000; neighbours 5 Au at 3.03–3.06 Å, 6 Mg at 3.24–3.35 Å, 6 Tm at 3.89–4.06 Å
Mg ×3 at 0.2486 0.0000 0.0000; neighbours 4 Au at 2.74–2.85 Å, 2 Mg at 3.20 Å, 6 Tm at 3.24–3.35 Å
Au ×2 at 0.3333 0.6667 0.0000; neighbours 3 Mg at 2.85 Å, 6 Tm at 3.03 Å
Au ×1 at 0.0000 0.0000 0.5000; neighbours 6 Mg at 2.74 Å, 3 Tm at 3.06 Å
Volume 64.7 Å³ per formula unit, formation energy -46 kcal/mol

---

MgYAu2
Space group Fm-3m (No. 225), 16 atoms in the conventional cell
Cell: a = 6.839 Å
Y ×4 at 0.0000 0.0000 0.0000; neighbours 8 Au at 2.96 Å, 6 Mg at 3.42 Å
Mg ×4 at 0.5000 0.5000 0.5000; neighbours 8 Au at 2.96 Å, 6 Y at 3.42 Å
Au ×8 at 0.2500 0.2500 0.7500; neighbours 4 Mg at 2.96 Å, 4 Y at 2.96 Å
Volume 80.0 Å³ per formula unit, formation energy -68 kcal/mol

---

MgAu2Zn
Space group Fm-3m (No. 225), 16 atoms in the conventional cell
Cell: a = 6.360 Å
Mg ×4 at 0.5000 0.5000 0.5000; neighbours 8 Au at 2.75 Å, 6 Zn at 3.18 Å
Zn ×4 at 0.5000 0.5000 0.0000; neighbours 8 Au at 2.75 Å, 6 Mg at 3.18 Å
Au ×8 at 0.7500 0.7500 0.7500; neighbours 4 Zn at 2.75 Å, 4 Mg at 2.75 Å, 6 Au at 3.18 Å
Volume 64.3 Å³ per formula unit, formation energy -38 kcal/mol

* * *

Relaxed crystal structures (±0.05 eV per atom)

### Mn2Au5
Space group C2/m (No. 12), 14 atoms in the conventional cell
Cell: a = 9.131 Å, b = 3.914 Å, c = 6.457 Å, β = 97.40 °
Mn ×4 at 0.0765 0.5000 0.2187; neighbours 11 Au at 2.80–2.90 Å, 1 Mn at 2.99 Å
Au ×4 at 0.3621 0.5000 0.0694; neighbours 7 Au at 2.78–2.90 Å, 5 Mn at 2.81–2.89 Å
Au ×4 at 0.2133 0.5000 0.6442; neighbours 4 Mn at 2.80–2.90 Å, 8 Au at 2.83–2.90 Å
Au ×2 at 0.0000 0.0000 0.5000; neighbours 4 Mn at 2.82 Å, 8 Au at 2.83–2.90 Å
Volume 114.4 Å³ per formula unit, formation energy -1.61 eV per formula unit

### MnAu3
Space group P6_3/mmc (No. 194), 8 atoms in the conventional cell
Cell: a = 5.683 Å, c = 4.711 Å
Mn ×2 at 0.6667 0.3333 0.2500; neighbours 12 Au at 2.84–2.86 Å
Au ×6 at 0.3359 0.1680 0.7500; neighbours 8 Au at 2.82–2.88 Å, 4 Mn at 2.84–2.86 Å
Volume 65.9 Å³ per formula unit, formation energy -0.80 eV per formula unit
Same arrangement of atoms: Li3Ag, Ba3Er, AgSn3, Yb3Zr

### MnAu3
Space group R-3m (No. 166), 12 atoms in the conventional cell
Cell: a = 2.913 Å, c = 26.936 Å
Mn ×3 at 0.3333 0.6667 0.6667; neighbours 6 Au at 2.72 Å, 6 Mn at 2.91 Å
Au ×6 at 0.3333 0.6667 0.9206; neighbours 3 Mn at 2.72 Å, 9 Au at 2.89–2.91 Å
Au ×3 at 0.6667 0.3333 0.8333; neighbours 12 Au at 2.89–2.91 Å
Volume 66.0 Å³ per formula unit, formation energy -0.26 eV per formula unit
Same arrangement of atoms: Pd3In, MoPt3, Co3Pt, CrNi3

### Mn3Au
Space group P4/mmm (No. 123), 12 atoms in the conventional cell
Cell: a = 4.538 Å, c = 8.940 Å
Mn ×2 at 0.5000 0.5000 0.6698; neighbours 10 Mn at 2.71–3.21 Å, 4 Au at 2.73 Å
Mn ×4 at 0.5000 0.0000 0.1652; neighbours 11 Mn at 2.71–3.21 Å, 3 Au at 2.71–2.99 Å
Mn ×2 at 0.0000 0.0000 0.3312; neighbours 9 Mn at 2.71–3.21 Å, 5 Au at 2.73–2.96 Å
Mn ×1 at 0.5000 0.5000 0.0000; neighbours 10 Mn at 2.71–2.95 Å, 4 Au at 3.21 Å
Au ×2 at 0.5000 0.0000 0.5000; neighbours 10 Mn at 2.73–2.99 Å, 4 Au at 3.21 Å
Au ×1 at 0.0000 0.0000 0.0000; neighbours 14 Mn at 2.71–3.21 Å
Volume 61.4 Å³ per formula unit, formation energy -0.09 eV per formula unit